## Crystal structures (computed, ±1.2 kcal/mol per atom)

Li2PdAg
Space group Fm-3m (No. 225), 16 atoms in the conventional cell
Cell: a = 6.042 Å
Li ×8 at 0.2500 0.2500 0.7500; neighbours 4 Pd at 2.62 Å, 4 Ag at 2.62 Å, 6 Li at 3.02 Å
Ag ×4 at 0.5000 0.0000 0.0000; neighbours 8 Li at 2.62 Å, 6 Pd at 3.02 Å
Pd ×4 at 0.5000 0.5000 0.0000; neighbours 8 Li at 2.62 Å, 6 Ag at 3.02 Å
Volume 55.1 Å³ per formula unit, formation energy -25 kcal/mol

VHO3
Space group P1 (No. 1), 20 atoms in the conventional cell
Cell: a = 3.713 Å, b = 6.048 Å, c = 10.768 Å, α = 90.82 °, β = 96.21 °, γ = 107.63 °
V ×1 at 0.9863 0.9077 0.1230; neighbours 6 O at 1.59–2.28 Å
V ×1 at 0.0401 0.1766 0.8603; neighbours 6 O at 1.66–2.32 Å
V ×1 at 0.2972 0.4997 0.1666; neighbours 5 O at 1.58–1.97 Å
V ×1 at 0.7314 0.5789 0.8390; neighbours 5 O at 1.59–2.00 Å
H ×1 at 0.7056 0.3955 0.0382; neighbours 1 O at 0.99 Å
H ×1 at 0.9200 0.1356 0.6117; neighbours 1 O at 1.02 Å
H ×1 at 0.4420 0.7566 0.5601; neighbours 1 O at 0.97 Å
H ×1 at 0.2474 0.8099 0.4359; neighbours 1 O at 0.96 Å
O ×1 at 0.4356 0.8158 0.1077; neighbours 3 V at 1.93–1.96 Å
O ×1 at 0.5876 0.2519 0.8925; neighbours 3 V at 1.93–2.00 Å
O ×1 at 0.1152 0.1922 0.0768; neighbours 3 V at 1.74–2.32 Å
O ×1 at 0.8927 0.8560 0.9102; neighbours 3 V at 1.74–2.28 Å
O ×1 at 0.7870 0.5165 0.1076; neighbours 1 H at 0.99 Å, 3 V at 1.96–2.25 Å
O ×1 at 0.2093 0.5107 0.8746; neighbours 3 V at 1.92–1.94 Å
O ×1 at 0.0473 0.9370 0.2712; neighbours 1 V at 1.59 Å
O ×1 at 0.9682 0.1238 0.7060; neighbours 1 H at 1.02 Å, 1 V at 1.66 Å
O ×1 at 0.3390 0.4942 0.3142; neighbours 1 V at 1.58 Å
O ×1 at 0.6900 0.5968 0.6917; neighbours 1 V at 1.59 Å
O ×1 at 0.8182 0.1692 0.4707
O ×1 at 0.3212 0.8642 0.5223; neighbours 2 H at 0.96 Å
Volume 57.2 Å³ per formula unit, formation energy -195 kcal/mol

CaAu2Si2
Space group I4/mmm (No. 139), 10 atoms in the conventional cell
Cell: a = 4.305 Å, c = 9.994 Å
Ca ×2 at 0.0000 0.0000 0.0000; neighbours 8 Si at 3.25 Å, 8 Au at 3.30 Å, 4 Ca at 4.30 Å
Si ×4 at 0.0000 0.0000 0.6153; neighbours 1 Si at 2.31 Å, 4 Au at 2.54 Å, 4 Ca at 3.25 Å
Au ×4 at 0.5000 0.0000 0.7500; neighbours 4 Si at 2.54 Å, 4 Au at 3.04 Å, 4 Ca at 3.30 Å
Volume 92.6 Å³ per formula unit, formation energy -47 kcal/mol

Lu4IO13
Space group Pc (No. 7), 72 atoms in the conventional cell
Cell: a = 14.269 Å, b = 7.266 Å, c = 12.232 Å, β = 91.07 °
Lu ×2 at 0.2693 0.3450 0.1812; neighbours 6 O at 2.10–2.44 Å
Lu ×2 at 0.7600 0.7933 0.8021; neighbours 7 O at 2.13–2.47 Å
Lu ×2 at 0.4994 0.1081 0.2557; neighbours 5 O at 2.09–2.56 Å
Lu ×2 at 0.0222 0.8981 0.7830; neighbours 6 O at 2.08–2.89 Å
Lu ×2 at 0.3983 0.9028 0.5171; neighbours 6 O at 2.09–3.08 Å
Lu ×2 at 0.8962 0.0356 0.4917; neighbours 6 O at 2.13–2.74 Å
Lu ×2 at 0.6138 0.9578 0.9847; neighbours 7 O at 2.16–2.50 Å
Lu ×2 at 0.1025 0.1577 0.0344; neighbours 6 O at 2.14–2.65 Å
I ×2 at 0.1915 0.3808 0.4594; neighbours 5 O at 1.77–2.34 Å
I ×2 at 0.6950 0.5281 0.5336; neighbours 4 O at 1.76 Å
O ×2 at 0.3357 0.1642 0.3319; neighbours 1 O at 1.31 Å, 3 Lu at 2.44–3.08 Å
O ×2 at 0.9580 0.3951 0.6857; neighbours 1 O at 1.21 Å
O ×2 at 0.7998 0.0062 0.1605; neighbours 1 O at 1.33 Å, 2 Lu at 2.34–2.52 Å
O ×2 at 0.2555 0.1422 0.7615; neighbours 1 O at 1.21 Å
O ×2 at 0.5056 0.0390 0.6090; neighbours 3 Lu at 2.09–2.19 Å
O ×2 at 0.0027 0.8953 0.4048; neighbours 3 Lu at 2.13–2.15 Å
O ×2 at 0.4938 0.0699 0.8911; neighbours 3 Lu at 2.09–2.20 Å
O ×2 at 0.9944 0.0154 0.1236; neighbours 3 Lu at 2.08–2.17 Å
O ×2 at 0.0974 0.5358 0.4788; neighbours 1 I at 1.77 Å, 1 Lu at 2.33 Å
O ×2 at 0.6382 0.3269 0.5787; neighbours 1 I at 1.76 Å, 1 Lu at 2.39 Å
O ×2 at 0.2517 0.4909 0.3512; neighbours 1 I at 1.78 Å, 1 Lu at 2.35 Å
O ×2 at 0.7696 0.5991 0.6432; neighbours 1 I at 1.77 Å, 1 Lu at 2.41 Å
O ×2 at 0.2524 0.8212 0.5359; neighbours 3 Lu at 2.14–2.18 Å
O ×2 at 0.7562 0.0102 0.4307; neighbours 3 Lu at 2.13–2.16 Å
O ×2 at 0.3166 0.1780 0.4363; neighbours 1 O at 1.31 Å, 1 I at 2.34 Å, 1 Lu at 2.51 Å
O ×2 at 0.9276 0.3651 0.5948; neighbours 1 O at 1.21 Å, 1 Lu at 2.74 Å
O ×2 at 0.7068 0.0245 0.1552; neighbours 1 O at 1.33 Å, 2 Lu at 2.35–2.50 Å
O ×2 at 0.1719 0.1637 0.7660; neighbours 1 O at 1.21 Å, 1 Lu at 2.89 Å
O ×2 at 0.4103 0.7221 0.6553; neighbours 3 Lu at 2.10–2.15 Å
O ×2 at 0.9048 0.2201 0.3554; neighbours 3 Lu at 2.09–2.16 Å
O ×2 at 0.6141 0.7752 0.8417; neighbours 3 Lu at 2.11–2.20 Å
O ×2 at 0.1306 0.2546 0.2045; neighbours 3 Lu at 2.11–2.23 Å
O ×2 at 0.2517 0.3891 0.5884; neighbours 1 I at 1.78 Å, 1 Lu at 2.25 Å
O ×2 at 0.7669 0.4816 0.4204; neighbours 1 I at 1.77 Å, 1 Lu at 2.47 Å
O ×2 at 0.6115 0.2966 0.0081; neighbours 1 I at 1.77 Å, 1 Lu at 2.48 Å
O ×2 at 0.1282 0.8310 0.9441; neighbours 1 I at 1.79 Å, 2 Lu at 2.51–2.65 Å
Volume 317.0 Å³ per formula unit, formation energy -816 kcal/mol